## Relaxed crystal structures (calculated, ±0.05 eV/atom)

### NaRh2O4
Space group Pnma (No. 62), 28 atoms in the conventional cell
Cell: a = 8.946 Å, b = 3.034 Å, c = 10.653 Å
Na ×4 at 0.7377 0.7500 0.3426; neighbours 8 O at 2.36–2.49 Å
Rh ×4 at 0.0863 0.7500 0.8978; neighbours 6 O at 1.98–2.03 Å
Rh ×4 at 0.0563 0.7500 0.3838; neighbours 6 O at 1.99–2.03 Å
O ×4 at 0.3030 0.7500 0.8400; neighbours 3 Rh at 2.03 Å, 2 Na at 2.49 Å
O ×4 at 0.3833 0.7500 0.5210; neighbours 3 Rh at 2.01 Å, 2 Na at 2.36 Å
O ×4 at 0.9691 0.7500 0.2124; neighbours 3 Rh at 1.98 Å, 2 Na at 2.47–2.49 Å
O ×4 at 0.0837 0.7500 0.5703; neighbours 3 Rh at 2.00–2.03 Å, 2 Na at 2.39 Å
Volume 72.3 Å³ per formula unit, formation energy -1.145 eV/atom

### GdCl
Space group P6_3mc (No. 186), 4 atoms in the conventional cell
Cell: a = 3.575 Å, c = 9.465 Å
Gd ×2 at 0.3333 0.6667 0.3315; neighbours 4 Cl at 2.73–2.88 Å
Cl ×2 at 0.3333 0.6667 0.0435; neighbours 4 Gd at 2.73–2.88 Å
Volume 52.4 Å³ per formula unit, formation energy -1.500 eV/atom

### CeY3
Space group P6_3/mmc (No. 194), 8 atoms in the conventional cell
Cell: a = 7.309 Å, c = 5.754 Å
Ce ×2 at 0.6667 0.3333 0.2500; neighbours 12 Y at 3.57–3.65 Å
Y ×6 at 0.3333 0.1666 0.7500; neighbours 8 Y at 3.57–3.66 Å, 4 Ce at 3.57–3.65 Å
Volume 133.1 Å³ per formula unit, formation energy 0.034 eV/atom
Same arrangement of atoms: Ru3Rh, Cs3K, DyY3, SrCa3

### Sc3FeC4
Space group Immm (No. 71), 16 atoms in the conventional cell
Cell: a = 3.355 Å, b = 4.368 Å, c = 12.053 Å
Sc ×2 at 0.0000 0.5000 0.0000; neighbours 8 C at 2.37 Å, 4 Fe at 2.75 Å, 10 Sc at 3.16–4.11 Å
Sc ×4 at 0.0000 0.0000 0.1891; neighbours 6 C at 2.35 Å, 2 Fe at 2.83 Å, 10 Sc at 3.12–4.11 Å
Fe ×2 at 0.5000 0.0000 0.0000; neighbours 4 C at 2.10 Å, 8 Sc at 2.75–2.83 Å, 2 Fe at 3.36 Å
C ×8 at 0.0000 0.8341 0.3750; neighbours 1 C at 1.45 Å, 1 Fe at 2.10 Å, 5 Sc at 2.35 Å
Volume 88.3 Å³ per formula unit, formation energy -0.526 eV/atom

### SiO2
Space group C2/c (No. 15), 168 atoms in the conventional cell
Cell: a = 24.754 Å, b = 4.970 Å, c = 24.212 Å, β = 107.49 °
Si ×8 at 0.7876 0.4024 0.6196; neighbours 4 O at 1.60 Å
Si ×8 at 0.3651 0.9151 0.0529; neighbours 4 O at 1.61 Å
Si ×8 at 0.0608 0.0322 0.0868; neighbours 4 O at 1.59–1.61 Å
Si ×8 at 0.2829 0.0888 0.4279; neighbours 4 O at 1.60 Å
Si ×8 at 0.2143 0.5163 0.2544; neighbours 4 O at 1.60–1.62 Å
Si ×8 at 0.6258 0.9692 0.6376; neighbours 4 O at 1.60 Å
Si ×8 at 0.4322 0.5780 0.5408; neighbours 4 O at 1.60 Å
O ×8 at 0.1034 0.8357 0.1324; neighbours 2 Si at 1.61 Å
O ×8 at 0.5032 0.4547 0.4191; neighbours 2 Si at 1.59 Å
O ×8 at 0.9275 0.9987 0.9749; neighbours 2 Si at 1.61 Å
O ×8 at 0.4270 0.8346 0.3894; neighbours 2 Si at 1.60 Å
O ×8 at 0.7633 0.1085 0.9083; neighbours 2 Si at 1.61 Å
O ×8 at 0.5869 0.1158 0.4558; neighbours 2 Si at 1.60 Å
O ×8 at 0.7012 0.8828 0.8118; neighbours 2 Si at 1.60 Å
O ×8 at 0.8441 0.5404 0.7954; neighbours 2 Si at 1.60 Å
O ×8 at 0.6899 0.9201 0.5030; neighbours 2 Si at 1.61 Å
O ×8 at 0.2706 0.3900 0.0911; neighbours 2 Si at 1.60 Å
O ×8 at 0.3292 0.9894 0.3981; neighbours 2 Si at 1.61 Å
O ×8 at 0.3451 0.9993 0.6078; neighbours 2 Si at 1.61 Å
O ×8 at 0.6082 0.6174 0.4370; neighbours 2 Si at 1.60 Å
O ×8 at 0.7511 0.2565 0.7688; neighbours 2 Si at 1.61 Å
Volume 50.7 Å³ per formula unit, formation energy -3.165 eV/atom

### CaMg6V
Space group P4/mmm (No. 123), 8 atoms in the conventional cell
Cell: a = 7.021 Å, c = 3.776 Å
Ca ×1 at 0.0000 0.0000 0.5000; neighbours 12 Mg at 3.34–3.51 Å, 2 Ca at 3.78 Å
Mg ×2 at 0.5000 0.0000 0.5000; neighbours 8 Mg at 3.13 Å, 2 V at 3.51 Å, 2 Ca at 3.51 Å
Mg ×4 at 0.2770 0.2770 0.0000; neighbours 2 V at 2.91 Å, 6 Mg at 3.13 Å, 2 Ca at 3.34 Å
V ×1 at 0.5000 0.5000 0.5000; neighbours 12 Mg at 2.91–3.51 Å, 2 V at 3.78 Å
Volume 186.1 Å³ per formula unit, formation energy 0.144 eV/atom

* * *

## Relaxed crystal structures (±0.07 eV per atom)

### FeH2C2N4
Space group Pnnm (No. 58), 18 atoms in the conventional cell
Cell: a = 6.625 Å, b = 8.737 Å, c = 3.315 Å
Fe ×2 at 0.0000 0.5000 0.0000; neighbours 6 N at 2.11–2.22 Å
H ×4 at 0.8078 0.9307 0.0000; neighbours 1 N at 1.02 Å
C ×4 at 0.1700 0.8489 0.0000; neighbours 2 N at 1.17–1.31 Å
N ×4 at 0.2795 0.9733 0.0000; neighbours 1 H at 1.02 Å, 1 C at 1.31 Å, 2 Fe at 2.22 Å
N ×4 at 0.0799 0.7337 0.0000; neighbours 1 C at 1.17 Å, 1 Fe at 2.11 Å
Volume 95.9 Å³ per formula unit, formation energy 0.65 eV per formula unit

### UMn5P3
Space group Pnma (No. 62), 36 atoms in the conventional cell
Cell: a = 12.174 Å, b = 3.656 Å, c = 10.719 Å
U ×4 at 0.2063 0.7500 0.0846; neighbours 6 P at 2.82–2.87 Å, 12 Mn at 3.01–3.63 Å, 2 U at 3.66 Å
Mn ×4 at 0.9902 0.7500 0.9082; neighbours 4 P at 2.34–2.36 Å, 7 Mn at 2.64–3.66 Å, 3 U at 3.01–3.24 Å
Mn ×4 at 0.8220 0.2500 0.2152; neighbours 4 P at 2.30–2.39 Å, 8 Mn at 2.59–3.66 Å, 3 U at 3.15–3.23 Å
Mn ×4 at 0.6965 0.7500 0.1199; neighbours 4 P at 2.34–2.38 Å, 8 Mn at 2.58–3.66 Å, 3 U at 3.09–3.17 Å
Mn ×4 at 0.9332 0.7500 0.5357; neighbours 4 P at 2.27–2.30 Å, 11 Mn at 2.56–3.66 Å, 1 U at 3.05 Å
Mn ×4 at 0.4837 0.7500 0.2081; neighbours 5 P at 2.44–2.58 Å, 10 Mn at 2.68–3.66 Å, 2 U at 3.50–3.63 Å
P ×4 at 0.8871 0.7500 0.0925; neighbours 7 Mn at 2.34–2.44 Å, 2 U at 2.87 Å
P ×4 at 0.1277 0.2500 0.2646; neighbours 7 Mn at 2.27–2.55 Å, 2 U at 2.82 Å
P ×4 at 0.6160 0.7500 0.9180; neighbours 7 Mn at 2.28–2.58 Å, 2 U at 2.83 Å
Volume 119.3 Å³ per formula unit, formation energy -6.50 eV per formula unit

### Zr2N2O
Space group P1 (No. 1), 40 atoms in the conventional cell
Cell: a = 5.467 Å, b = 5.701 Å, c = 15.922 Å, α = 89.99 °, β = 89.98 °, γ = 89.73 °
Zr ×1 at 0.9998 0.8007 0.0751; neighbours 4 N at 2.04–2.28 Å, 2 O at 2.11–2.30 Å
Zr ×1 at 0.0157 0.2544 0.1872; neighbours 5 N at 2.10–2.25 Å, 1 O at 2.46 Å
Zr ×1 at 0.0058 0.7003 0.5720; neighbours 4 N at 2.05–2.33 Å, 2 O at 2.12–2.30 Å
Zr ×1 at 0.0098 0.2479 0.6849; neighbours 5 N at 2.10–2.26 Å, 1 O at 2.41 Å
Zr ×1 at 0.4873 0.7512 0.1862; neighbours 5 N at 2.11–2.26 Å, 1 O at 2.42 Å
Zr ×1 at 0.4920 0.7465 0.6853; neighbours 5 N at 2.11–2.28 Å, 1 O at 2.38 Å
Zr ×1 at 0.5007 0.2001 0.5775; neighbours 3 N at 2.03–2.21 Å, 3 O at 2.11–2.31 Å
Zr ×1 at 0.4987 0.2982 0.0744; neighbours 4 N at 2.04–2.28 Å, 2 O at 2.10–2.31 Å
Zr ×1 at 0.4862 0.7922 0.4280; neighbours 3 N at 2.07–2.28 Å, 3 O at 2.09–2.22 Å
Zr ×1 at 0.4737 0.7056 0.9300; neighbours 3 N at 2.04–2.22 Å, 3 O at 2.12–2.38 Å
Zr ×1 at 0.5214 0.2332 0.3091; neighbours 5 N at 2.10–3.07 Å, 2 O at 2.18–2.48 Å
Zr ×1 at 0.5070 0.2625 0.8132; neighbours 4 N at 2.13–2.31 Å, 2 O at 2.18–2.27 Å
Zr ×1 at 0.0149 0.2914 0.4258; neighbours 3 O at 2.07–2.29 Å, 3 N at 2.08–2.25 Å
Zr ×1 at 0.9904 0.7511 0.3153; neighbours 5 N at 2.10–2.33 Å, 1 O at 2.33 Å
Zr ×1 at 0.9919 0.7598 0.8134; neighbours 4 N at 2.12–2.32 Å, 2 O at 2.18–2.25 Å
Zr ×1 at 0.0269 0.2048 0.9298; neighbours 3 N at 2.04–2.22 Å, 3 O at 2.11–2.40 Å
N ×1 at 0.8367 0.9029 0.2019; neighbours 5 Zr at 2.12–3.07 Å
N ×1 at 0.8438 0.6010 0.7028; neighbours 4 Zr at 2.11–2.33 Å
N ×1 at 0.7936 0.0252 0.3800; neighbours 4 Zr at 2.08–2.28 Å
N ×1 at 0.6589 0.4001 0.2018; neighbours 4 Zr at 2.10–2.28 Å
N ×1 at 0.6548 0.1024 0.7009; neighbours 4 Zr at 2.13–2.23 Å
N ×1 at 0.3458 0.8835 0.3005; neighbours 4 Zr at 2.10–2.23 Å
N ×1 at 0.3522 0.6230 0.8006; neighbours 4 Zr at 2.11–2.23 Å
N ×1 at 0.3699 0.3365 0.9478; neighbours 4 Zr at 2.04–2.31 Å
N ×1 at 0.2949 0.0291 0.1216; neighbours 4 Zr at 2.04–2.25 Å
N ×1 at 0.2965 0.4705 0.6219; neighbours 4 Zr at 2.03–2.26 Å
N ×1 at 0.2040 0.5282 0.1207; neighbours 4 Zr at 2.04–2.26 Å
N ×1 at 0.2049 0.9733 0.6199; neighbours 4 Zr at 2.05–2.28 Å
N ×1 at 0.1397 0.6610 0.4488; neighbours 4 Zr at 2.07–2.33 Å
N ×1 at 0.1301 0.8372 0.9483; neighbours 4 Zr at 2.04–2.32 Å
N ×1 at 0.1488 0.1227 0.7998; neighbours 4 Zr at 2.10–2.25 Å
N ×1 at 0.1554 0.3808 0.3010; neighbours 4 Zr at 2.10–2.30 Å
O ×1 at 0.8505 0.1697 0.0470; neighbours 4 Zr at 2.10–2.46 Å
O ×1 at 0.8487 0.3329 0.5472; neighbours 4 Zr at 2.11–2.41 Å
O ×1 at 0.8033 0.4748 0.8768; neighbours 4 Zr at 2.13–2.38 Å
O ×1 at 0.6943 0.5170 0.3790; neighbours 4 Zr at 2.09–2.33 Å
O ×1 at 0.6963 0.9744 0.8758; neighbours 4 Zr at 2.14–2.40 Å
O ×1 at 0.6479 0.8278 0.5486; neighbours 4 Zr at 2.12–2.38 Å
O ×1 at 0.6487 0.6693 0.0480; neighbours 4 Zr at 2.11–2.42 Å
O ×1 at 0.3584 0.1566 0.4520; neighbours 4 Zr at 2.07–2.48 Å
Volume 62.0 Å³ per formula unit, formation energy -11.11 eV per formula unit

### Ho4HfAl15
Space group P4/mmm (No. 123), 20 atoms in the conventional cell
Cell: a = 4.183 Å, c = 20.870 Å
Ho ×2 at 0.5000 0.5000 0.1961; neighbours 12 Al at 2.96–2.98 Å, 1 Hf at 4.09 Å, 5 Ho at 4.18–4.23 Å
Ho ×2 at 0.5000 0.5000 0.3989; neighbours 12 Al at 2.96 Å, 6 Ho at 4.18–4.23 Å
Hf ×1 at 0.5000 0.5000 0.0000; neighbours 12 Al at 2.89–2.96 Å, 2 Ho at 4.09 Å, 4 Hf at 4.18 Å
Al ×1 at 0.0000 0.0000 0.0000; neighbours 8 Al at 2.89 Å, 4 Hf at 2.96 Å
Al ×2 at 0.0000 0.0000 0.1970; neighbours 4 Ho at 2.96 Å, 8 Al at 2.97 Å
Al ×2 at 0.0000 0.0000 0.3989; neighbours 4 Ho at 2.96 Å, 8 Al at 2.97 Å
Al ×4 at 0.0000 0.5000 0.0959; neighbours 8 Al at 2.89–2.97 Å, 2 Hf at 2.89 Å, 2 Ho at 2.96 Å
Al ×4 at 0.0000 0.5000 0.2978; neighbours 8 Al at 2.96 Å, 4 Ho at 2.97 Å
Al ×2 at 0.0000 0.5000 0.5000; neighbours 8 Al at 2.96 Å, 4 Ho at 2.97 Å
Volume 365.1 Å³ per formula unit, formation energy -9.47 eV per formula unit